# Relaxed crystal structures (computed, machine-learned potential, ±0.05 eV per atom)

### ZrVTc2
Space group P4/mmm (No. 123), 4 atoms in the conventional cell
Cell: a = 4.442 Å, c = 3.155 Å
Zr ×1 at 0.5000 0.5000 0.5000; neighbours 8 Tc at 2.72 Å, 4 V at 3.14 Å, 2 Zr at 3.16 Å
V ×1 at 0.0000 0.0000 0.5000; neighbours 8 Tc at 2.72 Å, 4 Zr at 3.14 Å, 2 V at 3.16 Å
Tc ×2 at 0.0000 0.5000 0.0000; neighbours 4 Zr at 2.72 Å, 4 V at 2.72 Å, 6 Tc at 3.14 Å
Volume 62.3 Å³ per formula unit, formation energy -1.24 eV per formula unit
Same arrangement of atoms: HfTaFe2, MgSc2Ir, Ta2VIr, Ta2MnFe

### WTc
Space group Cmmm (No. 65), 4 atoms in the conventional cell
Cell: a = 3.095 Å, b = 4.458 Å, c = 4.365 Å
Tc ×2 at 0.0000 0.0000 0.5000; neighbours 8 W at 2.68–3.12 Å, 6 Tc at 2.71–3.10 Å
W ×2 at 0.5000 0.0000 0.0000; neighbours 8 Tc at 2.68–3.12 Å, 6 W at 2.71–3.10 Å
Volume 30.1 Å³ per formula unit, formation energy 0.20 eV per formula unit

### WTc3
Space group P6_3/mmc (No. 194), 8 atoms in the conventional cell
Cell: a = 5.513 Å, c = 4.449 Å
Tc ×6 at 0.3333 0.1667 0.7500; neighbours 4 W at 2.74–2.76 Å, 8 Tc at 2.74–2.76 Å
W ×2 at 0.6667 0.3333 0.2500; neighbours 12 Tc at 2.74–2.76 Å, 6 W at 3.88 Å
Volume 58.6 Å³ per formula unit, formation energy 0.50 eV per formula unit
Same arrangement of atoms: YbAu3, Mg3Tb, TiPt3, AcSc3

---

# Relaxed crystal structure (±5 kJ/mol per atom)

ZrWTc2
Space group Fm-3m (No. 225), 16 atoms in the conventional cell
Cell: a = 6.353 Å
Zr ×4 at 0.0000 0.5000 0.5000
Tc ×8 at 0.2500 0.7500 0.7500
W ×4 at 0.0000 0.5000 0.0000
Volume 64.1 Å³ per formula unit, formation energy -112 kJ/mol